## Crystal structures (calculated, from a machine-learned potential, ±3 kJ/mol per atom)

### Lu2TiO5
Space group Pnma (No. 62), 32 atoms in the conventional cell
Cell: a = 7.222 Å, b = 3.570 Å, c = 15.104 Å
Lu ×4 at 0.5916 0.2500 0.5886; neighbours 8 O at 2.23–3.13 Å
Lu ×4 at 0.6457 0.2500 0.2353; neighbours 6 O at 2.12–2.34 Å
Ti ×4 at 0.6221 0.2500 0.9265; neighbours 6 O at 1.85–2.31 Å
O ×4 at 0.5850 0.7500 0.6781; neighbours 4 Lu at 2.12–2.24 Å
O ×4 at 0.5784 0.7500 0.9547; neighbours 3 Ti at 1.86–2.31 Å, 1 Lu at 3.13 Å
O ×4 at 0.6087 0.7500 0.1494; neighbours 1 Ti at 2.02 Å, 3 Lu at 2.22–2.35 Å
O ×4 at 0.6530 0.7500 0.5014; neighbours 1 Ti at 1.98 Å, 3 Lu at 2.23–2.26 Å
O ×4 at 0.7780 0.2500 0.8290; neighbours 1 Ti at 1.85 Å, 3 Lu at 2.34–2.58 Å
Volume 97.4 Å³ per formula unit, formation energy −2888 kJ/mol

### Lu2TiO5
Space group Cmcm (No. 63), 32 atoms in the conventional cell
Cell: a = 4.001 Å, b = 10.736 Å, c = 10.277 Å
Lu ×8 at 0.0000 0.3565 0.4306; neighbours 6 O at 2.13–2.32 Å
Ti ×4 at 0.0000 0.3283 0.7500; neighbours 6 O at 1.85–2.08 Å
O ×8 at 0.0000 0.4498 0.8774; neighbours 1 Ti at 1.85 Å, 2 Lu at 2.15–2.21 Å
O ×8 at 0.5000 0.2917 0.4093; neighbours 1 Ti at 2.08 Å, 3 Lu at 2.13–2.29 Å
O ×4 at 0.0000 0.2264 0.2500; neighbours 2 Ti at 2.08 Å, 2 Lu at 2.32 Å
Volume 110.4 Å³ per formula unit, formation energy −2838 kJ/mol